# Relaxed crystal structure (calculated, ±0.7 kcal/mol per atom)

Ba2Mo15Se19
Space group C2/c (No. 15), 144 atoms in the conventional cell
Cell: a = 16.948 Å, b = 9.749 Å, c = 19.905 Å, β = 106.44 °
Ba ×8 at 0.3640 0.2491 0.3434
Mo ×8 at 0.3422 0.1569 0.0583
Mo ×8 at 0.2795 0.4059 0.0583
Mo ×8 at 0.6863 0.6868 0.0587
Mo ×8 at 0.5406 0.1805 0.6320
Mo ×8 at 0.4554 0.4047 0.6320
Mo ×8 at 0.3862 0.1644 0.6320
Mo ×4 at 0.5000 0.0915 0.7500
Mo ×8 at 0.5788 0.3289 0.7500
Se ×8 at 0.4293 0.3719 0.0504
Se ×8 at 0.6250 0.9333 0.0509
Se ×8 at 0.7462 0.4446 0.0509
Se ×8 at 0.4773 0.9434 0.6411
Se ×8 at 0.6096 0.4239 0.6413
Se ×8 at 0.3043 0.3826 0.6414
Se ×4 at 0.5000 0.5578 0.7500
Se ×8 at 0.3466 0.0957 0.7501
Se ×8 at 0.3045 0.2494 0.1647
Se ×8 at 0.4253 0.2498 0.5255
Volume 788.6 Å³ per formula unit, formation energy −662 kcal/mol


# Relaxed crystal structures (±0.05 eV per atom)

Ba2N
Space group R-3m (No. 166), 9 atoms in the conventional cell
Cell: a = 4.000 Å, c = 22.467 Å
Ba ×6; neighbours 3 N at 2.75 Å
N ×3; neighbours 6 Ba at 2.75 Å
Volume 103.8 Å³ per formula unit, formation energy -1.52 eV per formula unit
Same arrangement of atoms: Ca2N, Sr2N

BaNb2N4
Space group Pa-3 (No. 205), 84 atoms in the conventional cell
Cell: a = 10.893 Å
Ba ×4; neighbours 12 N at 2.97–3.34 Å
Ba ×8; neighbours 9 N at 2.74–3.26 Å
Nb ×24; neighbours 5 N at 1.91–2.47 Å
N ×24; neighbours 3 Nb at 1.99–2.47 Å, 3 Ba at 2.89–3.34 Å
N ×24; neighbours 2 Nb at 1.91–1.97 Å, 2 Ba at 2.74–2.97 Å
Volume 107.7 Å³ per formula unit, formation energy -6.90 eV per formula unit
Same arrangement of atoms: BaTa2N4